Relaxed crystal structures (computed, machine-learned potential, ±0.05 eV per atom)

### NaPO4
Space group P2_1/c (No. 14), 48 atoms in the conventional cell
Cell: a = 7.201 Å, b = 14.014 Å, c = 7.101 Å, β = 101.17 °
Na ×4; neighbours 6 O at 2.34–2.55 Å
Na ×4; neighbours 6 O at 2.32–2.47 Å
P ×4; neighbours 4 O at 1.52–1.53 Å
P ×4; neighbours 4 O at 1.51–1.55 Å
O ×4; neighbours 1 P at 1.53 Å, 1 Na at 2.34 Å
O ×4; neighbours 1 P at 1.52 Å, 2 Na at 2.37 Å
O ×4; neighbours 1 P at 1.52 Å, 2 Na at 2.37–2.39 Å
O ×4; neighbours 1 P at 1.55 Å, 1 Na at 2.40 Å
O ×4; neighbours 1 P at 1.51 Å, 3 Na at 2.43–2.55 Å
O ×4; neighbours 1 P at 1.52 Å, 1 Na at 2.34 Å
O ×4; neighbours 1 P at 1.53 Å, 1 Na at 2.34 Å
O ×4; neighbours 1 P at 1.52 Å, 1 Na at 2.32 Å
Volume 87.9 Å³ per formula unit, formation energy -9.76 eV per formula unit

### CaLaHg2
Space group Fm-3m (No. 225), 16 atoms in the conventional cell
Cell: a = 7.600 Å
Ca ×4; neighbours 8 Hg at 3.29 Å, 6 La at 3.80 Å
La ×4; neighbours 8 Hg at 3.29 Å, 6 Ca at 3.80 Å
Hg ×8; neighbours 4 Ca at 3.29 Å, 4 La at 3.29 Å
Volume 109.7 Å³ per formula unit, formation energy -2.59 eV per formula unit

### LiMnP2O7
Space group P1 (No. 1), 88 atoms in the conventional cell
Cell: a = 9.476 Å, b = 9.661 Å, c = 10.812 Å, α = 98.97 °, β = 90.39 °, γ = 90.03 °
Li: neighbours 4 to 5 O at 1.78–2.31 Å
Mn: neighbours 6 O at 1.86–2.62 Å
P: neighbours 4 O at 1.46–1.60 Å
O: neighbours 1 to 2 P at 1.46–1.60 Å, 0 to 2 Li at 1.78–2.31 Å, 0 to 2 Mn at 1.86–2.62 Å
Volume 122.2 Å³ per formula unit, formation energy -26.52 eV per formula unit

### Ba2MgMn2O6
Space group P1 (No. 1), 11 atoms in the conventional cell
Cell: a = 5.332 Å, b = 5.673 Å, c = 5.963 Å, α = 62.41 °, β = 83.28 °, γ = 71.94 °
Ba ×1; neighbours 10 O at 2.57–3.37 Å
Ba ×1; neighbours 10 O at 2.56–3.34 Å
Mg ×1; neighbours 5 O at 1.99–2.17 Å
Mn ×1; neighbours 5 O at 1.88–2.02 Å, 2 Mn at 2.70–2.81 Å
Mn ×1; neighbours 5 O at 1.88–2.06 Å, 2 Mn at 2.70–2.81 Å
O ×1; neighbours 1 Mn at 2.01 Å, 1 Mg at 2.05 Å, 4 Ba at 2.65–3.34 Å
O ×1; neighbours 2 Mn at 1.95–2.00 Å, 1 Mg at 2.12 Å, 2 Ba at 2.70 Å
O ×1; neighbours 2 Mn at 1.88 Å, 3 Ba at 2.56–3.37 Å
O ×1; neighbours 1 Mg at 2.02 Å, 1 Mn at 2.06 Å, 4 Ba at 2.57–3.16 Å
O ×1; neighbours 2 Mn at 1.93–2.02 Å, 1 Mg at 2.17 Å, 4 Ba at 2.84–3.32 Å
O ×1; neighbours 2 Mn at 1.92–2.03 Å, 1 Mg at 1.99 Å, 3 Ba at 2.83–3.13 Å
Volume 151.9 Å³ per formula unit, formation energy -27.36 eV per formula unit

### Mg5H10C4O18
Space group P2_1/c (No. 14), 74 atoms in the conventional cell
Cell: a = 9.992 Å, b = 8.967 Å, c = 8.307 Å, β = 114.17 °
Mg ×4; neighbours 6 O at 2.03–2.14 Å
Mg ×4; neighbours 6 O at 2.04–2.18 Å
Mg ×2; neighbours 6 O at 2.02–2.06 Å
H ×4; neighbours 1 O at 0.96 Å
H ×4; neighbours 1 O at 0.99 Å
H ×4; neighbours 1 O at 0.97 Å
H ×4; neighbours 1 O at 0.99 Å
H ×4; neighbours 1 O at 0.97 Å
C ×4; neighbours 3 O at 1.27–1.30 Å
C ×4; neighbours 3 O at 1.27 Å
O ×4; neighbours 1 H at 0.96 Å, 3 Mg at 2.03–2.06 Å
O ×4; neighbours 2 H at 0.97–0.99 Å, 1 Mg at 2.18 Å
O ×4; neighbours 2 H at 0.97–0.99 Å, 1 Mg at 2.06 Å
O ×4; neighbours 1 C at 1.27 Å, 1 Mg at 2.02 Å
O ×4; neighbours 1 C at 1.27 Å, 1 Mg at 2.04 Å
O ×4; neighbours 1 C at 1.30 Å, 2 Mg at 2.05–2.07 Å
O ×4; neighbours 1 C at 1.27 Å, 2 Mg at 2.07 Å
O ×4; neighbours 1 C at 1.29 Å, 2 Mg at 2.07–2.13 Å
O ×4; neighbours 1 C at 1.28 Å, 2 Mg at 2.06–2.14 Å
Volume 339.5 Å³ per formula unit, formation energy -69.57 eV per formula unit

### NaSi
Space group C2/c (No. 15), 32 atoms in the conventional cell
Cell: a = 12.016 Å, b = 6.403 Å, c = 11.006 Å, β = 118.00 °
Na ×8; neighbours 6 Si at 3.01–3.46 Å, 8 Na at 3.38–4.07 Å
Na ×8; neighbours 5 Si at 2.85–3.20 Å, 8 Na at 3.19–4.14 Å
Si ×8; neighbours 3 Si at 2.38–2.42 Å, 5 Na at 3.01–3.19 Å
Si ×8; neighbours 3 Si at 2.38–2.47 Å, 6 Na at 2.85–3.46 Å
Volume 46.7 Å³ per formula unit, formation energy -0.04 eV per formula unit

---

### Sm12Fe14Al5
Space group P1 (No. 1), 31 atoms in the conventional cell
Cell: a = 8.696 Å, b = 8.734 Å, c = 9.575 Å, α = 91.88 °, β = 94.18 °, γ = 118.92 °
Sm ×1 at 0.2109 0.7920 0.9088; neighbours 4 Fe at 3.03–3.34 Å, 4 Al at 3.29–3.58 Å, 9 Sm at 3.51–4.67 Å
Sm ×1 at 0.6444 0.8678 0.8536; neighbours 4 Fe at 2.85–3.12 Å, 4 Al at 2.99–3.73 Å, 6 Sm at 3.12–4.01 Å
Sm ×1 at 0.2402 0.3943 0.9065; neighbours 4 Fe at 2.95–3.13 Å, 4 Al at 3.02–3.68 Å, 9 Sm at 3.40–4.51 Å
Sm ×1 at 0.7860 0.1159 0.1290; neighbours 5 Fe at 2.85–4.23 Å, 4 Al at 3.05–3.33 Å, 10 Sm at 3.12–4.85 Å
Sm ×1 at 0.2768 0.1350 0.1497; neighbours 5 Fe at 2.72–3.88 Å, 2 Al at 2.96–3.46 Å, 9 Sm at 3.34–4.59 Å
Sm ×1 at 0.7837 0.6155 0.0778; neighbours 5 Fe at 3.07–3.92 Å, 4 Al at 3.12–3.73 Å, 10 Sm at 3.48–4.50 Å
Sm ×1 at 0.0767 0.5169 0.2686; neighbours 6 Fe at 3.06–3.84 Å, 8 Sm at 3.33–4.59 Å, 4 Al at 3.34–3.84 Å
Sm ×1 at 0.4366 0.9072 0.3416; neighbours 3 Al at 2.95–3.24 Å, 6 Fe at 3.00–3.22 Å, 7 Sm at 3.12–4.92 Å
Sm ×1 at 0.4543 0.5023 0.3629; neighbours 6 Fe at 2.96–3.12 Å, 3 Al at 2.99–3.09 Å, 7 Sm at 3.32–4.84 Å
Sm ×1 at 0.9752 0.4767 0.6069; neighbours 7 Fe at 2.86–4.05 Å, 3 Al at 2.95–3.10 Å, 7 Sm at 3.40–4.92 Å
Sm ×1 at 0.5697 0.0947 0.6433; neighbours 6 Fe at 2.85–3.16 Å, 4 Al at 3.01–3.24 Å, 6 Sm at 3.12–4.85 Å
Sm ×1 at 0.5852 0.4779 0.6922; neighbours 6 Fe at 2.95–3.33 Å, 4 Al at 3.21–3.64 Å, 6 Sm at 3.30–3.85 Å
Al ×1 at 0.3623 0.6713 0.6089; neighbours 3 Fe at 2.61–2.73 Å, 9 Sm at 2.95–3.73 Å
Al ×1 at 0.6685 0.3147 0.3675; neighbours 3 Fe at 2.65–2.94 Å, 9 Sm at 3.02–3.73 Å
Al ×1 at 0.8628 0.3561 0.8897; neighbours 1 Al at 2.67 Å, 1 Fe at 2.87 Å, 9 Sm at 3.00–3.84 Å
Al ×1 at 0.5204 0.2058 0.9296; neighbours 1 Al at 2.67 Å, 1 Fe at 2.70 Å, 8 Sm at 2.96–3.67 Å
Al ×1 at 0.4807 0.7036 0.1114; neighbours 1 Fe at 2.73 Å, 8 Sm at 2.95–3.56 Å
Fe ×1 at 0.0027 0.9888 0.5227; neighbours 12 Fe at 2.37–2.60 Å
Fe ×1 at 0.1770 0.8431 0.5662; neighbours 6 Fe at 2.43–2.72 Å, 1 Al at 2.70 Å, 5 Sm at 2.87–3.70 Å
Fe ×1 at 0.6925 0.8347 0.5566; neighbours 6 Fe at 2.42–2.73 Å, 1 Al at 2.61 Å, 5 Sm at 2.93–3.22 Å
Fe ×1 at 0.1923 0.3127 0.5801; neighbours 6 Fe at 2.46–2.90 Å, 1 Al at 2.73 Å, 5 Sm at 2.89–3.84 Å
Fe ×1 at 0.8321 0.1386 0.4487; neighbours 6 Fe at 2.33–2.90 Å, 1 Al at 2.65 Å, 5 Sm at 2.91–3.54 Å
Fe ×1 at 0.3182 0.1454 0.4713; neighbours 6 Fe at 2.46–2.74 Å, 5 Sm at 2.85–3.26 Å, 1 Al at 2.94 Å
Fe ×1 at 0.8381 0.6631 0.4467; neighbours 6 Fe at 2.38–2.72 Å, 1 Al at 2.71 Å, 5 Sm at 2.86–3.51 Å
Fe ×1 at 0.0127 0.9981 0.9221; neighbours 3 Fe at 2.37–2.52 Å, 6 Sm at 2.81–3.42 Å
Fe ×1 at 0.9262 0.8059 0.7158; neighbours 7 Fe at 2.37–2.77 Å, 5 Sm at 2.95–3.92 Å
Fe ×1 at 0.9367 0.1285 0.7180; neighbours 7 Fe at 2.45–2.77 Å, 1 Al at 2.87 Å, 5 Sm at 2.90–4.23 Å
Fe ×1 at 0.2330 0.0984 0.7421; neighbours 7 Fe at 2.52–2.74 Å, 1 Al at 2.70 Å, 5 Sm at 2.95–3.88 Å
Fe ×1 at 0.0766 0.1776 0.3371; neighbours 6 Fe at 2.33–2.80 Å, 5 Sm at 2.72–4.05 Å
Fe ×1 at 0.0630 0.8625 0.3149; neighbours 6 Fe at 2.38–2.70 Å, 4 Sm at 2.83–3.10 Å
Fe ×1 at 0.7649 0.8550 0.3099; neighbours 6 Fe at 2.45–2.80 Å, 1 Al at 2.73 Å, 4 Sm at 2.85–3.13 Å
Volume 632.9 Å³ per formula unit, formation energy -0.57 eV per formula unit

---

### HfNbB4
Space group P6/mmm (No. 191), 6 atoms in the conventional cell
Cell: a = 3.113 Å, c = 6.783 Å
Hf ×1 at 0.0000 0.0000 0.0000; neighbours 12 B at 2.49 Å, 6 Hf at 3.11 Å, 2 Nb at 3.39 Å
Nb ×1 at 0.0000 0.0000 0.5000; neighbours 12 B at 2.45 Å, 6 Nb at 3.11 Å, 2 Hf at 3.39 Å
B ×4 at 0.3333 0.6667 0.7456; neighbours 3 B at 1.80 Å, 3 Nb at 2.45 Å, 3 Hf at 2.49 Å
Volume 56.9 Å³ per formula unit, formation energy -5.54 eV per formula unit
Same arrangement of atoms: HfTiB4, ZrTiB4, BaSrGa4, TiCrB4

---

### CoFeSe2
Space group P-3m1 (No. 164), 4 atoms in the conventional cell
Cell: a = 3.649 Å, c = 5.574 Å
Fe ×1 at 0.0000 0.0000 0.5000; neighbours 6 Se at 2.58 Å
Co ×1 at 0.0000 0.0000 0.0000; neighbours 6 Se at 2.48 Å
Se ×2 at 0.3333 0.6667 0.7670; neighbours 3 Co at 2.48 Å, 3 Fe at 2.58 Å
Volume 64.3 Å³ per formula unit, formation energy -1.17 eV per formula unit
Same arrangement of atoms: NiFeS2, AgGdSe2, CoNiSe2, CrVSe2

---

### Nd6Fe13As
Space group I4/mcm (No. 140), 80 atoms in the conventional cell
Cell: a = 8.004 Å, c = 22.446 Å
Nd ×8 at 0.5000 0.5000 0.1107; neighbours 12 Fe at 3.04–3.23 Å, 1 As at 3.13 Å, 5 Nd at 3.50–4.97 Å
Nd ×16 at 0.6646 0.1646 0.3086; neighbours 4 Fe at 2.92–3.25 Å, 10 Nd at 3.27–4.23 Å, 2 As at 3.27 Å
Fe ×4 at 0.0000 0.5000 0.0000; neighbours 12 Fe at 2.40–2.56 Å
Fe ×16 at 0.2081 0.0668 0.5000; neighbours 11 Fe at 2.40–3.50 Å, 2 Nd at 3.04 Å
Fe ×16 at 0.6780 0.1780 0.4384; neighbours 9 Fe at 2.44–2.76 Å, 3 Nd at 2.92–3.14 Å
Fe ×16 at 0.8851 0.3851 0.4016; neighbours 7 Fe at 2.49–2.65 Å, 5 Nd at 3.09–3.25 Å
As ×4 at 0.0000 0.0000 0.2500; neighbours 10 Nd at 3.13–3.27 Å
Volume 359.4 Å³ per formula unit, formation energy -3.10 eV per formula unit
Same arrangement of atoms: Nd6Fe13Au, Pr6Fe13Hg, Pr6Fe13In, Pr6Fe13Au